Relaxed crystal structures (computed, ±0.03 eV per atom)

Tb2Ti2O7
Space group Fd-3m (No. 227), 88 atoms in the conventional cell, origin choice 2
Cell: a = 10.096 Å
Tb ×16 at 0.0000 0.0000 0.0000; neighbours 8 O at 2.19–2.48 Å
Ti ×16 at 0.5000 0.0000 0.0000; neighbours 6 O at 1.96 Å
O ×8 at 0.3750 0.3750 0.8750; neighbours 4 Tb at 2.19 Å
O ×48 at 0.3750 0.8750 0.6709; neighbours 2 Ti at 1.96 Å, 2 Tb at 2.48 Å
Volume 128.6 Å³ per formula unit, formation energy -39.96 eV per formula unit

---

Tb5Ti5O17
Space group Pmn2_1 (No. 31), 54 atoms in the conventional cell
Cell: a = 3.833 Å, b = 5.380 Å, c = 30.748 Å
Tb ×2 at 0.0000 0.3471 0.5128; neighbours 9 O at 2.28–3.20 Å
Tb ×2 at 0.5000 0.1928 0.6998; neighbours 10 O at 2.35–3.04 Å
Tb ×2 at 0.5000 0.7336 0.7951; neighbours 12 O at 2.33–3.11 Å
Tb ×2 at 0.5000 0.8423 0.5786; neighbours 9 O at 2.27–3.14 Å
Tb ×2 at 0.5000 0.3029 0.8909; neighbours 10 O at 2.33–3.05 Å
Ti ×2 at 0.0000 0.2863 0.6181; neighbours 6 O at 1.82–2.18 Å
Ti ×2 at 0.0000 0.7394 0.7048; neighbours 6 O at 1.84–2.05 Å
Ti ×2 at 0.0000 0.2427 0.7946; neighbours 6 O at 1.92–1.97 Å
Ti ×2 at 0.0000 0.7546 0.8849; neighbours 6 O at 1.84–2.07 Å
Ti ×2 at 0.0000 0.2050 0.9722; neighbours 6 O at 1.81–2.20 Å
O ×2 at 0.5000 0.2633 0.9664; neighbours 2 Ti at 1.95 Å, 2 Tb at 2.33–2.54 Å
O ×2 at 0.0000 0.4322 0.8488; neighbours 2 Ti at 1.95–2.06 Å, 4 Tb at 2.41–3.01 Å
O ×2 at 0.0000 0.9302 0.8250; neighbours 2 Ti at 1.92–2.07 Å, 2 Tb at 2.37 Å
O ×2 at 0.0000 0.5431 0.9317; neighbours 2 Ti at 1.84–2.20 Å, 4 Tb at 2.63–3.20 Å
O ×2 at 0.0000 0.0700 0.9129; neighbours 2 Ti at 1.90–1.96 Å, 2 Tb at 2.39 Å
O ×2 at 0.0000 0.5640 0.5844; neighbours 1 Ti at 1.82 Å, 3 Tb at 2.44–2.49 Å
O ×2 at 0.0000 0.0676 0.5685; neighbours 1 Ti at 1.93 Å, 3 Tb at 2.28 Å
O ×2 at 0.0000 0.4240 0.6768; neighbours 2 Ti at 1.90–1.95 Å, 2 Tb at 2.39 Å
O ×2 at 0.0000 0.9480 0.6572; neighbours 2 Ti at 1.84–2.18 Å, 4 Tb at 2.67–3.14 Å
O ×2 at 0.0000 0.0632 0.7399; neighbours 2 Ti at 1.94–2.05 Å, 4 Tb at 2.38–3.11 Å
O ×2 at 0.0000 0.5631 0.7639; neighbours 2 Ti at 1.97–2.05 Å, 2 Tb at 2.33 Å
O ×2 at 0.5000 0.5749 0.5214; neighbours 1 Ti at 1.92 Å, 3 Tb at 2.27–2.29 Å
O ×2 at 0.5000 0.0728 0.5052; neighbours 1 Ti at 1.81 Å, 3 Tb at 2.43–2.57 Å
O ×2 at 0.5000 0.2306 0.6237; neighbours 2 Ti at 1.95 Å, 2 Tb at 2.35–2.51 Å
O ×2 at 0.5000 0.7504 0.7150; neighbours 2 Ti at 1.94 Å, 3 Tb at 2.43–3.04 Å
O ×2 at 0.5000 0.2534 0.7938; neighbours 2 Ti at 1.92 Å, 4 Tb at 2.58–3.00 Å
O ×2 at 0.5000 0.7441 0.8747; neighbours 2 Ti at 1.94 Å, 3 Tb at 2.42–3.05 Å
Volume 317.1 Å³ per formula unit, formation energy -96.30 eV per formula unit

---

Tb2Ti2O7
Space group P4_12_12 (No. 92), 44 atoms in the conventional cell
Cell: a = 7.052 Å, c = 12.124 Å
Tb ×8 at 0.6366 0.1288 0.1327; neighbours 7 O at 2.23–2.51 Å
Ti ×8 at 0.5942 0.3720 0.6005; neighbours 5 O at 1.84–2.35 Å
O ×8 at 0.5608 0.4153 0.4095; neighbours 2 Ti at 1.84–2.35 Å, 2 Tb at 2.28–2.40 Å
O ×8 at 0.5745 0.8224 0.0747; neighbours 1 Ti at 1.84 Å, 3 Tb at 2.31–2.51 Å
O ×8 at 0.6412 0.1581 0.9481; neighbours 1 Ti at 1.85 Å, 2 Tb at 2.23–2.25 Å
O ×4 at 0.6348 0.3652 0.7500; neighbours 2 Ti at 1.84 Å
Volume 150.7 Å³ per formula unit, formation energy -39.18 eV per formula unit

---

TlTbW2O8
Space group C2/c (No. 15), 48 atoms in the conventional cell
Cell: a = 10.636 Å, b = 10.474 Å, c = 7.503 Å, β = 130.50 °
Tb ×4 at 0.5000 0.2714 0.2500; neighbours 8 O at 2.29–2.67 Å
Tl ×4 at 0.5000 0.7066 0.2500; neighbours 8 O at 2.77–2.99 Å
W ×8 at 0.3041 0.0018 0.2666; neighbours 6 O at 1.78–2.27 Å
O ×8 at 0.3112 0.9274 0.0583; neighbours 2 W at 1.79–2.27 Å, 2 Tl at 2.77–2.89 Å
O ×8 at 0.7713 0.1586 0.3715; neighbours 1 W at 1.83 Å, 2 Tb at 2.36–2.67 Å
O ×8 at 0.5247 0.1075 0.4722; neighbours 2 W at 1.96–2.10 Å, 1 Tb at 2.29 Å, 1 Tl at 2.99 Å
O ×8 at 0.1271 0.9213 0.1892; neighbours 1 W at 1.78 Å, 1 Tb at 2.30 Å, 1 Tl at 2.95 Å
Volume 158.9 Å³ per formula unit, formation energy -30.22 eV per formula unit

---

TbTmO3
Space group Pnma (No. 62), 20 atoms in the conventional cell
Cell: a = 5.890 Å, b = 8.296 Å, c = 5.622 Å
Tb ×4 at 0.4445 0.2500 0.5200; neighbours 8 O at 2.24–3.07 Å
Tm ×4 at 0.0000 0.5000 0.5000; neighbours 6 O at 2.19–2.28 Å
O ×4 at 0.9230 0.7500 0.6461; neighbours 2 Tb at 2.24–2.36 Å, 2 Tm at 2.28 Å
O ×8 at 0.6909 0.0782 0.6872; neighbours 2 Tm at 2.19–2.20 Å, 3 Tb at 2.24–3.07 Å
Volume 68.7 Å³ per formula unit, formation energy -19.16 eV per formula unit

---

TbVO2
Space group C2 (No. 5), 32 atoms in the conventional cell
Cell: a = 11.345 Å, b = 7.204 Å, c = 7.490 Å, β = 129.30 °
Tb ×4 at 0.2848 0.6151 0.8426; neighbours 5 O at 2.23–2.48 Å
Tb ×4 at 0.9534 0.3830 0.6942; neighbours 7 O at 2.26–3.04 Å
V ×4 at 0.3347 0.1778 0.8774; neighbours 3 O at 1.90–2.62 Å, 2 V at 2.34–2.39 Å
V ×4 at 0.4728 0.3242 0.7743; neighbours 2 O at 1.85 Å, 2 V at 2.34–2.39 Å
O ×4 at 0.1586 0.3386 0.6999; neighbours 1 V at 1.93 Å, 3 Tb at 2.28–2.38 Å
O ×4 at 0.8390 0.6641 0.5319; neighbours 2 V at 1.85–2.62 Å, 3 Tb at 2.23–3.04 Å
O ×4 at 0.8503 0.4154 0.8913; neighbours 1 V at 1.90 Å, 3 Tb at 2.24–2.43 Å
O ×4 at 0.9837 0.0819 0.7997; neighbours 1 V at 1.86 Å, 3 Tb at 2.26–2.48 Å
Volume 59.2 Å³ per formula unit, formation energy -10.47 eV per formula unit

---

TbVO3
Space group Pnma (No. 62), 20 atoms in the conventional cell
Cell: a = 5.647 Å, b = 7.542 Å, c = 5.273 Å
Tb ×4 at 0.0687 0.2500 0.5183
V ×4 at 0.0000 0.5000 0.0000
O ×8 at 0.8075 0.4458 0.6949
O ×4 at 0.0391 0.7500 0.8926
Volume 56.1 Å³ per formula unit, formation energy −16.38 eV per formula unit

---

TbV2O2
Space group I4_1/amd (No. 141), 40 atoms in the conventional cell, origin choice 2
Cell: a = 8.196 Å, c = 9.558 Å
Tb ×8 at 0.5000 0.5000 0.5000
V ×16 at 0.0000 0.4556 0.3686
O ×16 at 0.0000 0.5941 0.2265
Volume 80.2 Å³ per formula unit, formation energy −8.19 eV per formula unit

---

Tb2W3O12
Space group Pba2 (No. 32), 68 atoms in the conventional cell
Cell: a = 10.337 Å, b = 10.378 Å, c = 10.650 Å
Tb ×4 at 0.0074 0.8125 0.2631
Tb ×4 at 0.1878 0.4955 0.7380
W ×4 at 0.0027 0.2061 0.6432
W ×4 at 0.2046 0.4878 0.3569
W ×4 at 0.2420 0.2430 0.0001
O ×4 at 0.0067 0.6274 0.6906
O ×4 at 0.0239 0.8056 0.4797
O ×4 at 0.1120 0.6137 0.2900
O ×4 at 0.1177 0.8844 0.7216
O ×4 at 0.1227 0.1678 0.0940
O ×4 at 0.1280 0.0064 0.3122
O ×4 at 0.1452 0.8215 0.0995
O ×4 at 0.1564 0.3333 0.3049
O ×4 at 0.1605 0.1532 0.6807
O ×4 at 0.1666 0.3563 0.8995
O ×4 at 0.1797 0.6253 0.9065
O ×4 at 0.1906 0.4897 0.5218
Volume 285.6 Å³ per formula unit, formation energy −46.85 eV per formula unit

---

TbWO5
Space group P2_1/c (No. 14), 28 atoms in the conventional cell
Cell: a = 5.211 Å, b = 12.174 Å, c = 6.570 Å, β = 116.71 °
Tb ×4 at 0.8623 0.5448 0.1892
W ×4 at 0.6282 0.8601 0.1489
O ×4 at 0.9870 0.9018 0.4319
O ×4 at 0.5177 0.4332 0.1662
O ×4 at 0.8469 0.9232 0.0253
O ×4 at 0.6816 0.7175 0.1788
O ×4 at 0.7086 0.1262 0.0997
Volume 93.1 Å³ per formula unit, formation energy −18.52 eV per formula unit